# Mixtures of solids and their lowest-energy products at 0 K (computed, from a machine-learned potential)

Tb2S3 + U -> 2 TbS + US   -18 ± 12 kcal/mol
2 NiF2 + Zr -> 2 Ni + ZrF4   -143 ± 3 kcal/mol

* * *

HoN + Ge3N4: no products of lower energy found
3 TcF4 + 4 Sm -> 3 Tc + 4 SmF3   -39.67 ± 0.4 eV
8 FeSe + 4 Pu -> 7 Fe + FeSe2 + 2 Pu2Se3   -16.29 ± 0.8 eV
RbI + BI3: no products of lower energy found